Relaxed crystal structure (calculated, ±0.7 kcal/mol per atom)

Na3MgTaSi2SO12
Space group Cc (No. 9), 80 atoms in the conventional cell
Cell: a = 15.238 Å, b = 8.894 Å, c = 9.031 Å, β = 126.26 °
Na ×4; neighbours 8 O at 2.33–2.96 Å
Na ×4; neighbours 7 O at 2.33–2.81 Å
Na ×4; neighbours 6 O at 2.38–2.76 Å
Mg ×4; neighbours 6 O at 1.91–2.21 Å
Ta ×4; neighbours 6 O at 1.91–2.13 Å
Si ×4; neighbours 4 O at 1.58–1.71 Å
Si ×4; neighbours 4 O at 1.56–1.69 Å
S ×4; neighbours 4 O at 1.43–1.51 Å
O ×4; neighbours 1 S at 1.43 Å, 1 Mg at 2.14 Å
O ×4; neighbours 1 Si at 1.58 Å, 1 Mg at 2.00 Å, 3 Na at 2.33–2.83 Å
O ×4; neighbours 1 Si at 1.56 Å, 1 Mg at 1.91 Å, 1 Na at 2.36 Å
O ×4; neighbours 1 Si at 1.69 Å, 1 Ta at 1.91 Å, 1 Na at 2.40 Å
O ×4; neighbours 1 Si at 1.71 Å, 1 Ta at 1.93 Å, 2 Na at 2.43–2.96 Å
O ×4; neighbours 1 S at 1.50 Å, 1 Ta at 2.01 Å
O ×4; neighbours 1 Si at 1.61 Å, 1 Mg at 2.05 Å, 3 Na at 2.33–2.38 Å
O ×4; neighbours 1 Si at 1.58 Å, 1 Mg at 2.04 Å, 3 Na at 2.38–2.59 Å
O ×4; neighbours 1 S at 1.44 Å, 1 Mg at 2.21 Å, 2 Na at 2.47–2.88 Å
O ×4; neighbours 1 S at 1.51 Å, 1 Ta at 2.13 Å, 2 Na at 2.52 Å
O ×4; neighbours 1 Si at 1.65 Å, 1 Ta at 1.99 Å, 2 Na at 2.45–2.76 Å
O ×4; neighbours 1 Si at 1.66 Å, 1 Ta at 1.95 Å, 2 Na at 2.46–2.55 Å
Volume 246.7 Å³ per formula unit, formation energy -1191 kcal/mol

Relaxed crystal structures (±0.05 eV per atom)

K2PtCl4
Space group P4/mmm (No. 123), 7 atoms in the conventional cell
Cell: a = 6.944 Å, c = 4.056 Å
K ×2; neighbours 8 Cl at 3.19 Å
Pt ×1; neighbours 4 Cl at 2.31 Å
Cl ×4; neighbours 1 Pt at 2.31 Å, 4 K at 3.19 Å
Volume 195.6 Å³ per formula unit, formation energy -10.83 eV per formula unit
Same arrangement of atoms: Cs2PdCl4, Rb2PdCl4, K2PtBr4

CoH2P2O7
Space group P2_1/c (No. 14), 96 atoms in the conventional cell
Cell: a = 9.188 Å, b = 12.749 Å, c = 9.536 Å, β = 105.10 °
Co ×4; neighbours 6 O at 2.05–2.14 Å
Co ×4; neighbours 6 O at 1.96–2.21 Å
P ×4; neighbours 4 O at 1.49–1.61 Å
P ×4; neighbours 4 O at 1.48–1.60 Å
P ×4; neighbours 4 O at 1.50–1.57 Å
P ×4; neighbours 4 O at 1.50–1.58 Å
H ×4; neighbours 1 O at 0.99 Å
H ×4; neighbours 1 O at 0.99 Å
H ×4; neighbours 1 O at 0.99 Å
H ×4; neighbours 1 O at 0.97 Å
O ×4; neighbours 1 P at 1.51 Å, 2 Co at 2.06–2.21 Å
O ×4; neighbours 1 P at 1.51 Å, 2 Co at 2.05–2.14 Å
O ×4; neighbours 2 P at 1.58–1.61 Å
O ×4; neighbours 1 P at 1.51 Å, 2 Co at 2.05–2.11 Å
O ×4; neighbours 1 P at 1.51 Å, 2 Co at 2.08–2.11 Å
O ×4; neighbours 1 P at 1.48 Å, 1 Co at 1.96 Å
O ×4; neighbours 1 P at 1.49 Å, 1 Co at 2.04 Å
O ×4; neighbours 1 P at 1.50 Å, 1 Co at 2.10 Å
O ×4; neighbours 1 H at 0.99 Å, 1 P at 1.54 Å
O ×4; neighbours 1 P at 1.50 Å, 1 Co at 2.14 Å
O ×4; neighbours 1 H at 0.99 Å, 1 P at 1.55 Å
O ×4; neighbours 2 P at 1.57–1.60 Å
O ×4; neighbours 1 H at 0.99 Å, 1 P at 1.57 Å
O ×4; neighbours 1 H at 0.97 Å, 1 P at 1.55 Å
Volume 134.8 Å³ per formula unit, formation energy -23.91 eV per formula unit

CsNiCl3
Space group P6_3/mmc (No. 194), 10 atoms in the conventional cell
Cell: a = 7.084 Å, c = 5.883 Å
Cs ×2; neighbours 12 Cl at 3.55–3.67 Å
Ni ×2; neighbours 6 Cl at 2.40 Å
Cl ×6; neighbours 2 Ni at 2.40 Å, 4 Cs at 3.55–3.67 Å
Volume 127.9 Å³ per formula unit, formation energy -8.25 eV per formula unit
Same arrangement of atoms: RbScBr3, CsCoCl3, RbCoCl3, CsScBr3

YbCuAl
Space group P-62m (No. 189), 9 atoms in the conventional cell
Cell: a = 6.955 Å, c = 4.041 Å
Yb ×3; neighbours 5 Cu at 2.90 Å, 6 Al at 3.15–3.23 Å, 6 Yb at 3.62–4.04 Å
Al ×3; neighbours 4 Cu at 2.59–2.73 Å, 2 Al at 2.82 Å, 6 Yb at 3.15–3.23 Å
Cu ×2; neighbours 3 Al at 2.73 Å, 6 Yb at 2.90 Å
Cu ×1; neighbours 6 Al at 2.59 Å, 3 Yb at 2.91 Å
Volume 56.4 Å³ per formula unit, formation energy -0.92 eV per formula unit
Same arrangement of atoms: MgDyAu, UPtSn, LiYbGe, MgHoTl

MgV2Te2O7F2
Space group P-1 (No. 2), 14 atoms in the conventional cell
Cell: a = 4.987 Å, b = 5.043 Å, c = 7.655 Å, α = 104.95 °, β = 94.27 °, γ = 98.17 °
Mg ×1; neighbours 4 O at 1.96–2.09 Å
V ×2; neighbours 4 O at 1.86–2.13 Å, 2 F at 1.97–2.03 Å
Te ×2; neighbours 4 O at 1.86–2.10 Å
O ×2; neighbours 1 V at 1.86 Å, 1 Mg at 2.09 Å, 1 Te at 2.10 Å
O ×2; neighbours 1 Te at 1.89 Å, 2 V at 2.00–2.13 Å
O ×2; neighbours 1 Mg at 1.96 Å, 1 Te at 1.98 Å, 1 V at 1.98 Å
O ×1; neighbours 2 Te at 1.86 Å
F ×2; neighbours 2 V at 1.97–2.03 Å
Volume 182.8 Å³ per formula unit, formation energy -28.39 eV per formula unit

Li4Co3MnO8
Space group C2/m (No. 12), 32 atoms in the conventional cell
Cell: a = 9.894 Å, b = 5.601 Å, c = 5.682 Å, β = 124.24 °
Li ×2; neighbours 6 O at 1.98–2.07 Å
Li ×4; neighbours 6 O at 2.08–2.16 Å
Li ×2; neighbours 6 O at 2.07–2.17 Å
Mn ×2; neighbours 6 O at 1.92–2.11 Å
Co ×2; neighbours 6 O at 1.93 Å
Co ×4; neighbours 6 O at 1.92 Å
O ×8; neighbours 1 Mn at 1.92 Å, 2 Co at 1.93 Å, 3 Li at 2.07–2.16 Å
O ×4; neighbours 2 Co at 1.92 Å, 3 Li at 1.98–2.08 Å, 1 Mn at 2.11 Å
O ×4; neighbours 3 Co at 1.92 Å, 3 Li at 2.08–2.17 Å
Volume 130.1 Å³ per formula unit, formation energy -29.55 eV per formula unit

EuPdIn2
Space group Cmcm (No. 63), 16 atoms in the conventional cell
Cell: a = 4.499 Å, b = 10.591 Å, c = 7.733 Å
Eu ×4; neighbours 5 Pd at 2.99–4.19 Å, 10 In at 3.37–3.52 Å, 4 Eu at 4.10–4.50 Å
In ×8; neighbours 3 Pd at 2.75–2.81 Å, 4 In at 3.03–3.24 Å, 5 Eu at 3.37–3.52 Å
Pd ×4; neighbours 6 In at 2.75–2.81 Å, 5 Eu at 2.99–4.19 Å
Volume 92.1 Å³ per formula unit, formation energy -2.97 eV per formula unit

Na14Mg5Ti3P12O48
Space group P1 (No. 1), 246 atoms in the conventional cell
Cell: a = 8.799 Å, b = 15.236 Å, c = 21.280 Å, α = 89.78 °, β = 89.90 °, γ = 90.00 °
Na: neighbours 6 to 9 O at 2.27–3.03 Å
Mg: neighbours 6 O at 1.93–2.18 Å
Ti: neighbours 6 O at 1.83–2.09 Å
P: neighbours 4 O at 1.48–1.60 Å
O: neighbours 1 P at 1.48–1.60 Å, 0 to 1 Mg at 1.93–2.18 Å, 0 to 3 Na at 2.27–3.03 Å, 0 to 1 Ti at 1.83–2.09 Å
Volume 950.9 Å³ per formula unit, formation energy -226.11 eV per formula unit